Relaxed crystal structures (calculated, ±0.07 eV/atom)

### CsUH2P2O8
Space group P2_1/c (No. 14), 56 atoms in the conventional cell
Cell: a = 8.374 Å, b = 10.085 Å, c = 13.165 Å, β = 128.61 °
Cs ×4 at 0.3684 0.5701 0.2154; neighbours 11 O at 3.10–3.78 Å, 1 H at 3.20 Å
U ×4 at 0.8192 0.7122 0.1182; neighbours 7 O at 1.78–2.48 Å
P ×4 at 0.1321 0.5473 0.4349; neighbours 1 H at 1.38 Å, 3 O at 1.50–1.58 Å
P ×4 at 0.2944 0.8807 0.3583; neighbours 1 H at 1.39 Å, 3 O at 1.52 Å
H ×4 at 0.9439 0.5496 0.4077; neighbours 1 P at 1.38 Å
H ×4 at 0.2320 0.8615 0.4337; neighbours 1 P at 1.39 Å, 1 Cs at 3.20 Å
O ×4 at 0.1261 0.8274 0.2228; neighbours 1 P at 1.52 Å, 1 U at 2.33 Å, 1 Cs at 3.33 Å
O ×4 at 0.1068 0.5966 0.3173; neighbours 1 P at 1.51 Å, 1 U at 2.48 Å, 1 Cs at 3.21 Å
O ×4 at 0.4923 0.6952 0.9204; neighbours 1 P at 1.52 Å, 1 U at 2.33 Å, 2 Cs at 3.24–3.78 Å
O ×4 at 0.7592 0.9187 0.0034; neighbours 1 P at 1.50 Å, 1 U at 2.43 Å, 1 Cs at 3.10 Å
O ×4 at 0.3200 0.0302 0.3537; neighbours 1 P at 1.53 Å, 1 U at 2.32 Å, 1 Cs at 3.28 Å
O ×4 at 0.2413 0.3022 0.2930; neighbours 1 U at 1.78 Å, 1 Cs at 3.29 Å
O ×4 at 0.1064 0.1161 0.4604; neighbours 1 U at 1.79 Å, 2 Cs at 3.15–3.23 Å
O ×4 at 0.7362 0.1633 0.9657; neighbours 1 P at 1.58 Å, 2 Cs at 3.33–3.64 Å
Volume 217.2 Å³ per formula unit, formation energy -2.177 eV/atom

### Cs2Zn5H14P6O28
Space group P-1 (No. 2), 55 atoms in the conventional cell
Cell: a = 8.661 Å, b = 9.534 Å, c = 9.731 Å, α = 110.23 °, β = 99.96 °, γ = 110.99 °
Cs ×2 at 0.9670 0.2768 0.5377; neighbours 12 O at 2.91–3.91 Å
Zn ×2 at 0.4159 0.2706 0.8207; neighbours 4 O at 1.93–2.00 Å
Zn ×2 at 0.9288 0.0752 0.8768; neighbours 5 O at 1.95–2.33 Å
Zn ×1 at 0.5000 0.5000 0.5000; neighbours 6 O at 1.98–2.22 Å
P ×2 at 0.3051 0.9580 0.9216; neighbours 3 O at 1.52–1.74 Å
P ×2 at 0.3375 0.1230 0.4757; neighbours 4 O at 1.50–1.59 Å
P ×2 at 0.2058 0.4636 0.9476; neighbours 4 O at 1.52–1.58 Å
H ×2 at 0.3250 0.4620 0.2193; neighbours 1 O at 0.98 Å
H ×2 at 0.2121 0.2946 0.2278; neighbours 1 O at 0.99 Å
H ×2 at 0.6059 0.2838 0.3552; neighbours 1 O at 0.97 Å
H ×2 at 0.6554 0.4230 0.2987; neighbours 1 O at 0.97 Å
H ×2 at 0.6517 0.7729 0.9380; neighbours 1 O at 0.98 Å
H ×2 at 0.5149 0.0217 0.3832; neighbours 1 O at 0.98 Å
H ×2 at 0.0658 0.6136 0.9456; neighbours 1 O at 0.99 Å
O ×2 at 0.2879 0.9629 0.0762; neighbours 1 P at 1.52 Å, 1 Zn at 1.95 Å
O ×2 at 0.1036 0.8590 0.7966; neighbours 1 O at 1.47 Å, 1 P at 1.64 Å, 1 Cs at 2.91 Å
O ×2 at 0.3443 0.1621 0.9578; neighbours 1 H at 0.98 Å, 1 P at 1.74 Å, 1 Zn at 2.00 Å
O ×2 at 0.9720 0.8820 0.8672; neighbours 1 O at 1.47 Å, 2 Zn at 1.98–2.33 Å, 1 Cs at 3.91 Å
O ×2 at 0.3592 0.0900 0.6210; neighbours 1 P at 1.55 Å, 1 Zn at 1.93 Å, 1 Cs at 3.21 Å
O ×2 at 0.3563 0.2974 0.5192; neighbours 1 P at 1.50 Å, 1 Zn at 1.98 Å, 1 Cs at 3.35 Å
O ×2 at 0.1671 0.9841 0.3503; neighbours 1 P at 1.51 Å, 1 Zn at 2.01 Å, 2 Cs at 2.99–3.89 Å
O ×2 at 0.5014 0.1247 0.4216; neighbours 1 H at 0.98 Å, 1 P at 1.59 Å, 1 Cs at 3.57 Å
O ×2 at 0.3367 0.5804 0.1122; neighbours 1 P at 1.52 Å, 1 Zn at 1.93 Å
O ×2 at 0.0577 0.3211 0.9526; neighbours 1 P at 1.52 Å, 1 Zn at 1.98 Å, 1 Cs at 3.82 Å
O ×2 at 0.2915 0.4052 0.8303; neighbours 1 P at 1.52 Å, 1 Zn at 1.94 Å, 1 Cs at 3.14 Å
O ×2 at 0.1262 0.5623 0.8826; neighbours 1 H at 0.99 Å, 1 P at 1.58 Å, 1 Cs at 3.16 Å
O ×2 at 0.3331 0.3858 0.2631; neighbours 2 H at 0.98–0.99 Å, 1 Zn at 2.14 Å
O ×2 at 0.6685 0.4043 0.3907; neighbours 2 H at 0.97 Å, 1 Zn at 2.22 Å, 2 Cs at 3.25–3.52 Å
Volume 662.2 Å³ per formula unit, formation energy -1.709 eV/atom

### Cs2Zn5H14P6O28
Space group P-1 (No. 2), 55 atoms in the conventional cell
Cell: a = 8.311 Å, b = 9.744 Å, c = 9.918 Å, α = 111.32 °, β = 111.79 °, γ = 97.08 °
Cs ×2 at 0.0188 0.5048 0.7396; neighbours 12 O at 3.03–3.75 Å
Zn ×2 at 0.5498 0.1641 0.7246; neighbours 4 O at 1.93–1.97 Å
Zn ×2 at 0.0710 0.1702 0.9265; neighbours 4 O at 1.93 Å
Zn ×1 at 0.5000 0.5000 0.5000; neighbours 6 O at 1.99–2.19 Å
P ×2 at 0.7281 0.0513 0.9660; neighbours 4 O at 1.51–1.58 Å
P ×2 at 0.6275 0.5146 0.8643; neighbours 4 O at 1.50–1.59 Å
P ×2 at 0.8150 0.0630 0.5734; neighbours 4 O at 1.51–1.58 Å
H ×2 at 0.7072 0.7696 0.5526; neighbours 1 O at 0.98 Å
H ×2 at 0.7369 0.7710 0.7172; neighbours 1 O at 0.97 Å
H ×2 at 0.3877 0.6559 0.7099; neighbours 1 O at 0.97 Å
H ×2 at 0.3414 0.7321 0.5934; neighbours 1 O at 0.97 Å
H ×2 at 0.6292 0.0527 0.1453; neighbours 1 O at 0.99 Å
H ×2 at 0.4606 0.6206 0.9715; neighbours 1 O at 1.00 Å
H ×2 at 0.9158 0.0675 0.3996; neighbours 1 O at 0.99 Å
O ×2 at 0.7660 0.8964 0.9285; neighbours 1 P at 1.52 Å, 1 Zn at 1.94 Å
O ×2 at 0.8745 0.1774 0.9874; neighbours 1 P at 1.51 Å, 1 Zn at 1.94 Å, 1 Cs at 3.03 Å
O ×2 at 0.5439 0.0299 0.8318; neighbours 1 P at 1.54 Å, 1 Zn at 1.97 Å
O ×2 at 0.7217 0.1156 0.1340; neighbours 1 H at 0.99 Å, 1 P at 1.58 Å, 1 Cs at 3.54 Å
O ×2 at 0.5753 0.3666 0.8805; neighbours 1 P at 1.54 Å, 1 Zn at 1.94 Å, 1 Cs at 3.64 Å
O ×2 at 0.6244 0.4800 0.7030; neighbours 1 P at 1.50 Å, 1 Zn at 1.99 Å, 1 Cs at 3.13 Å
O ×2 at 0.8092 0.6175 0.0083; neighbours 1 P at 1.52 Å, 1 Zn at 1.93 Å, 2 Cs at 3.11–3.62 Å
O ×2 at 0.4764 0.5984 0.8712; neighbours 1 H at 1.00 Å, 1 P at 1.59 Å, 1 Cs at 3.40 Å
O ×2 at 0.6820 0.9015 0.4637; neighbours 1 P at 1.52 Å, 1 Zn at 1.94 Å
O ×2 at 0.9863 0.0516 0.6947; neighbours 1 P at 1.53 Å, 1 Zn at 1.94 Å
O ×2 at 0.7385 0.1804 0.6569; neighbours 1 P at 1.51 Å, 1 Zn at 1.93 Å, 1 Cs at 3.31 Å
O ×2 at 0.8676 0.1321 0.4686; neighbours 1 H at 0.99 Å, 1 P at 1.58 Å, 1 Cs at 3.36 Å
O ×2 at 0.7177 0.7042 0.6085; neighbours 2 H at 0.97 Å, 1 Zn at 2.12 Å, 1 Cs at 3.51 Å
O ×2 at 0.3414 0.6341 0.5963; neighbours 2 H at 0.97 Å, 1 Zn at 2.19 Å, 2 Cs at 3.20–3.75 Å
Volume 663.1 Å³ per formula unit, formation energy -1.937 eV/atom

### Cs3PuH8O9
Space group C2/c (No. 15), 84 atoms in the conventional cell
Cell: a = 12.451 Å, b = 11.373 Å, c = 7.949 Å, β = 91.50 °
Cs ×8 at 0.8011 0.4090 0.5477; neighbours 12 O at 3.03–3.96 Å
Cs ×4 at 0.0000 0.9358 0.2500; neighbours 12 O at 3.07–3.90 Å
Pu ×4 at 0.2500 0.7500 0.0000; neighbours 6 O at 1.87–2.37 Å
H ×8 at 0.9394 0.3849 0.9037; neighbours 1 O at 0.97 Å
H ×8 at 0.0967 0.1867 0.1980; neighbours 1 O at 0.97 Å
H ×8 at 0.0138 0.2404 0.0631; neighbours 1 O at 0.99 Å
H ×8 at 0.9696 0.4271 0.1620; neighbours 1 O at 0.99 Å
O ×8 at 0.6861 0.3786 0.8853; neighbours 1 Pu at 1.89 Å, 4 Cs at 3.07–3.81 Å
O ×8 at 0.7223 0.3199 0.2068; neighbours 1 Pu at 1.87 Å, 4 Cs at 3.03–3.48 Å
O ×8 at 0.9208 0.3426 0.0042; neighbours 1 H at 0.97 Å, 1 Pu at 2.37 Å, 4 Cs at 3.22–3.96 Å
O ×8 at 0.0718 0.1819 0.0816; neighbours 2 H at 0.97–0.99 Å, 4 Cs at 3.06–3.24 Å
O ×4 at 0.0000 0.4804 0.2500; neighbours 2 H at 0.99 Å, 4 Cs at 3.18–3.56 Å
Volume 281.3 Å³ per formula unit, formation energy -1.661 eV/atom

### CsRuH24S2O20
Space group Pa-3 (No. 205), 192 atoms in the conventional cell
Cell: a = 12.347 Å
Cs ×4 at 0.0000 0.0000 0.5000; neighbours 12 O at 3.29–3.51 Å
H ×24 at 0.2186 0.5090 0.2294; neighbours 1 O at 0.98 Å
H ×24 at 0.1822 0.6274 0.2199; neighbours 1 O at 0.97 Å
H ×24 at 0.4765 0.7101 0.9391; neighbours 1 O at 1.00 Å
H ×24 at 0.5274 0.7058 0.0620; neighbours 1 O at 0.98 Å
Ru ×4 at 0.5000 0.5000 0.0000; neighbours 6 O at 2.01 Å
S ×8 at 0.1742 0.8258 0.3258; neighbours 4 O at 1.47 Å
O ×8 at 0.2434 0.7566 0.2566; neighbours 1 S at 1.48 Å
O ×24 at 0.0646 0.7789 0.3329; neighbours 1 S at 1.47 Å, 1 Cs at 3.51 Å
O ×24 at 0.1568 0.5536 0.2084; neighbours 2 H at 0.97 Å, 1 Cs at 3.29 Å
O ×24 at 0.5022 0.6632 0.9996; neighbours 2 H at 0.98 Å, 1 Ru at 2.01 Å
Volume 470.6 Å³ per formula unit, formation energy -1.242 eV/atom
Same arrangement of atoms: CsVH24S2O20, CsFeH24S2O20, RbVH24S2O20, CsCrH24S2O20

### CsHSO4
Space group P2_1 (No. 4), 14 atoms in the conventional cell
Cell: a = 5.484 Å, b = 5.689 Å, c = 7.282 Å, β = 102.76 °
Cs ×2 at 0.5246 0.2547 0.2149; neighbours 12 O at 3.07–3.69 Å
H ×2 at 0.9675 0.4957 0.5350; neighbours 1 O at 1.00 Å
S ×2 at 0.0557 0.7393 0.2535; neighbours 4 O at 1.44–1.58 Å
O ×2 at 0.8605 0.4692 0.6282; neighbours 1 H at 1.00 Å, 1 S at 1.58 Å, 3 Cs at 3.08–3.69 Å
O ×2 at 0.1338 0.5428 0.3847; neighbours 1 S at 1.47 Å, 3 Cs at 3.16–3.68 Å
O ×2 at 0.1942 0.7474 0.1075; neighbours 1 S at 1.44 Å, 3 Cs at 3.08–3.41 Å
O ×2 at 0.2136 0.2509 0.8081; neighbours 1 S at 1.45 Å, 3 Cs at 3.07–3.23 Å
Volume 110.8 Å³ per formula unit, formation energy -1.774 eV/atom

### CsHSO3
Space group R3m (No. 160), 18 atoms in the conventional cell
Cell: a = 6.247 Å, c = 8.528 Å
Cs ×3 at 0.0000 0.0000 0.0059; neighbours 12 O at 3.17–3.68 Å
H ×3 at 0.0000 0.0000 0.4031; neighbours 1 S at 1.33 Å
S ×3 at 0.0000 0.0000 0.5596; neighbours 1 H at 1.33 Å, 3 O at 1.46 Å
O ×9 at 0.8705 0.7410 0.6066; neighbours 1 S at 1.46 Å, 4 Cs at 3.17–3.68 Å
Volume 96.1 Å³ per formula unit, formation energy -1.626 eV/atom

### CsHS2O7
Space group P-1 (No. 2), 22 atoms in the conventional cell
Cell: a = 5.363 Å, b = 7.799 Å, c = 8.636 Å, α = 94.17 °, β = 103.21 °, γ = 105.81 °
Cs ×2 at 0.8008 0.1882 0.8685; neighbours 12 O at 3.05–3.87 Å
H ×2 at 0.1835 0.3914 0.3573; neighbours 1 O at 1.00 Å
S ×2 at 0.5225 0.3663 0.1864; neighbours 4 O at 1.43–1.67 Å
S ×2 at 0.8452 0.1884 0.3870; neighbours 4 O at 1.41–1.59 Å
O ×2 at 0.6104 0.2802 0.3544; neighbours 2 S at 1.59–1.67 Å, 1 Cs at 3.82 Å
O ×2 at 0.8406 0.0919 0.2392; neighbours 1 S at 1.43 Å, 3 Cs at 3.31–3.48 Å
O ×2 at 0.8047 0.0983 0.5194; neighbours 1 S at 1.41 Å, 1 Cs at 3.05 Å
O ×2 at 0.0999 0.3474 0.4455; neighbours 1 H at 1.00 Å, 1 S at 1.53 Å
O ×2 at 0.3598 0.4679 0.2378; neighbours 1 S at 1.45 Å, 2 Cs at 3.17–3.87 Å
O ×2 at 0.7684 0.4714 0.1589; neighbours 1 S at 1.43 Å, 2 Cs at 3.07–3.29 Å
O ×2 at 0.3743 0.2117 0.0675; neighbours 1 S at 1.44 Å, 3 Cs at 3.11–3.19 Å
Volume 167.4 Å³ per formula unit, formation energy -1.617 eV/atom